# Relaxed crystal structures (computed, ±5 kJ/mol per atom)

CePtIn3
Space group Pm-3n (No. 223), 40 atoms in the conventional cell
Cell: a = 9.686 Å
Ce ×2 at 0.0000 0.0000 0.0000; neighbours 12 In at 3.42 Å, 8 Pt at 4.19 Å
Ce ×6 at 0.2500 0.0000 0.5000; neighbours 12 In at 3.34–3.43 Å, 4 Pt at 3.42 Å, 2 Ce at 4.84 Å
In ×24 at 0.0000 0.1529 0.3188; neighbours 2 Pt at 2.68 Å, 4 In at 2.96–3.51 Å, 4 Ce at 3.34–3.43 Å
Pt ×8 at 0.2500 0.2500 0.2500; neighbours 6 In at 2.68 Å, 5 Ce at 3.42–4.19 Å
Volume 113.6 Å³ per formula unit, formation energy -366 kJ/mol
Same arrangement of atoms: SmPtIn3, PrPtIn3

Nb3Ni
Space group Pm-3m (No. 221), 4 atoms in the conventional cell
Cell: a = 4.014 Å
Nb ×3 at 0.5000 0.0000 0.0000; neighbours 14 Nb at 2.84–4.01 Å, 4 Ni at 2.84 Å
Ni ×1 at 0.5000 0.5000 0.5000; neighbours 12 Nb at 2.84 Å
Volume 64.7 Å³ per formula unit, formation energy 39 kJ/mol
Same arrangement of atoms: Dy3In, Pa3Si, Tm3In, Th3Au

BaSrBe2La4O10
Space group P2_1 (No. 4), 36 atoms in the conventional cell
Cell: a = 6.681 Å, b = 7.419 Å, c = 9.750 Å, β = 90.59 °
Ba ×2 at 0.9172 0.9782 0.6760; neighbours 9 O at 2.60–2.92 Å
Sr ×2 at 0.4170 0.4817 0.8257; neighbours 9 O at 2.53–2.89 Å
La ×2 at 0.4049 0.7464 0.5247; neighbours 8 O at 2.41–2.99 Å
La ×2 at 0.0964 0.7460 0.0245; neighbours 8 O at 2.42–2.88 Å
La ×2 at 0.5720 0.5322 0.1673; neighbours 9 O at 2.45–2.90 Å
La ×2 at 0.0768 0.0235 0.3256; neighbours 9 O at 2.44–2.90 Å
Be ×2 at 0.8046 0.7519 0.3966; neighbours 4 O at 1.62–1.69 Å
Be ×2 at 0.6861 0.7471 0.9028; neighbours 4 O at 1.63–1.71 Å
O ×2 at 0.3338 0.7585 0.2725; neighbours 4 La at 2.50–2.88 Å, 1 Sr at 2.54 Å, 1 Ba at 2.72 Å
O ×2 at 0.1612 0.7318 0.7802; neighbours 4 La at 2.43–2.99 Å, 1 Sr at 2.56 Å, 1 Ba at 2.64 Å
O ×2 at 0.8592 0.7590 0.2274; neighbours 1 Be at 1.69 Å, 1 Sr at 2.53 Å, 3 La at 2.55–2.62 Å, 1 Ba at 2.73 Å
O ×2 at 0.6277 0.7412 0.7322; neighbours 1 Be at 1.71 Å, 3 La at 2.50–2.73 Å, 1 Sr at 2.56 Å, 1 Ba at 2.67 Å
O ×2 at 0.1930 0.0616 0.0594; neighbours 1 Be at 1.64 Å, 4 La at 2.45–2.73 Å, 1 Sr at 2.89 Å
O ×2 at 0.3098 0.4380 0.5675; neighbours 1 Be at 1.62 Å, 3 La at 2.41–2.87 Å, 1 Sr at 2.63 Å, 1 Ba at 2.82 Å
O ×2 at 0.7955 0.9383 0.9359; neighbours 1 Be at 1.63 Å, 3 La at 2.42–2.73 Å, 1 Ba at 2.69 Å, 1 Sr at 2.75 Å
O ×2 at 0.6839 0.5625 0.4262; neighbours 1 Be at 1.65 Å, 4 La at 2.47–2.90 Å, 1 Ba at 2.92 Å
O ×2 at 0.4776 0.7503 0.9897; neighbours 1 Be at 1.64 Å, 3 La at 2.45–2.61 Å, 2 Sr at 2.58 Å
O ×2 at 0.0182 0.7517 0.4856; neighbours 1 Be at 1.66 Å, 3 La at 2.58–2.61 Å, 2 Ba at 2.60 Å
Volume 241.6 Å³ per formula unit, formation energy -5985 kJ/mol